Crystal structures (calculated, ±0.7 kcal/mol per atom)

ZnFe2O4
Space group P3m1 (No. 156), 42 atoms in the conventional cell
Cell: a = 5.936 Å, c = 14.533 Å
Zn ×1 at 0.3333 0.6667 0.9557; neighbours 4 O at 1.95–1.99 Å
Zn ×1 at 0.6667 0.3333 0.6215; neighbours 4 O at 1.95–1.99 Å
Zn ×1 at 0.0000 0.0000 0.6651; neighbours 6 O at 2.07–2.11 Å
Zn ×1 at 0.0000 0.0000 0.2913; neighbours 4 O at 1.95–1.97 Å
Zn ×1 at 0.6667 0.3333 0.9988; neighbours 6 O at 2.06–2.12 Å
Zn ×1 at 0.6667 0.3333 0.3770; neighbours 4 O at 1.97–2.01 Å
Fe ×3 at 0.8309 0.1691 0.8337; neighbours 6 O at 1.98–2.07 Å
Fe ×3 at 0.1648 0.8352 0.5009; neighbours 6 O at 1.97–2.08 Å
Fe ×1 at 0.3333 0.6667 0.3349; neighbours 6 O at 1.99–2.02 Å
Fe ×1 at 0.3333 0.6667 0.7114; neighbours 4 O at 1.90 Å
Fe ×3 at 0.4992 0.5008 0.1671; neighbours 6 O at 2.00–2.03 Å
Fe ×1 at 0.0000 0.0000 0.0425; neighbours 4 O at 1.89–1.91 Å
O ×3 at 0.5116 0.4884 0.9094; neighbours 2 Zn at 1.95–2.06 Å, 2 Fe at 1.98 Å
O ×1 at 0.6667 0.3333 0.7582; neighbours 1 Zn at 1.99 Å, 3 Fe at 2.01 Å
O ×3 at 0.8443 0.1557 0.5752; neighbours 2 Zn at 1.95–2.07 Å, 2 Fe at 1.97 Å
O ×3 at 0.6804 0.8402 0.7561; neighbours 3 Fe at 1.90–2.03 Å, 1 Zn at 2.11 Å
O ×1 at 0.0000 0.0000 0.4255; neighbours 1 Zn at 1.95 Å, 3 Fe at 2.02 Å
O ×1 at 0.0000 0.0000 0.9110; neighbours 4 Fe at 1.91–2.07 Å
O ×3 at 0.1812 0.8188 0.2464; neighbours 1 Zn at 1.97 Å, 3 Fe at 2.00–2.02 Å
O ×3 at 0.0303 0.5152 0.4205; neighbours 1 Zn at 1.97 Å, 3 Fe at 1.99–2.02 Å
O ×1 at 0.3333 0.6667 0.0928; neighbours 1 Zn at 1.99 Å, 3 Fe at 2.02 Å
O ×1 at 0.3333 0.6667 0.5802; neighbours 4 Fe at 1.91–2.08 Å
O ×3 at 0.3436 0.1718 0.0893; neighbours 3 Fe at 1.89–2.03 Å, 1 Zn at 2.12 Å
O ×1 at 0.6667 0.3333 0.2384; neighbours 3 Fe at 2.01 Å, 1 Zn at 2.01 Å
Volume 73.9 Å³ per formula unit, formation energy −282 kcal/mol
Same arrangement of atoms: MgFe2O4

---

ZnFe4O9
Space group P-1 (No. 2), 28 atoms in the conventional cell
Cell: a = 5.089 Å, b = 8.080 Å, c = 8.427 Å, α = 94.45 °, β = 92.76 °, γ = 104.61 °
Zn ×2 at 0.8310 0.3044 0.6812; neighbours 5 O at 1.90–2.18 Å
Fe ×2 at 0.4518 0.5664 0.6546; neighbours 5 O at 1.65–1.89 Å
Fe ×2 at 0.7313 0.9148 0.5224; neighbours 6 O at 1.84–2.36 Å
Fe ×2 at 0.3026 0.3321 0.9722; neighbours 4 O at 1.73–1.98 Å
Fe ×2 at 0.5572 0.0493 0.1658; neighbours 5 O at 1.62–1.88 Å
O ×2 at 0.5852 0.7945 0.7130; neighbours 3 Fe at 1.82–2.02 Å
O ×2 at 0.0283 0.7084 0.1086; neighbours 1 Fe at 1.73 Å, 1 Zn at 1.90 Å
O ×2 at 0.8817 0.4656 0.3442; neighbours 1 Fe at 1.65 Å, 1 Zn at 2.09 Å
O ×2 at 0.8798 0.1443 0.1914; neighbours 1 Fe at 1.62 Å
O ×2 at 0.0396 0.8543 0.4616; neighbours 2 Fe at 1.84–1.93 Å, 1 Zn at 1.95 Å
O ×2 at 0.4959 0.0731 0.6647; neighbours 3 Fe at 1.79–2.28 Å, 1 Zn at 2.18 Å
O ×2 at 0.4322 0.1309 0.9816; neighbours 3 Fe at 1.85–1.91 Å
O ×2 at 0.5182 0.3703 0.5565; neighbours 3 Fe at 1.85–2.36 Å, 1 Zn at 2.07 Å
O ×2 at 0.5384 0.5009 0.8469; neighbours 3 Fe at 1.81–1.98 Å
Volume 166.7 Å³ per formula unit, formation energy −369 kcal/mol

---

ZnFeO3
Space group P2_1/c (No. 14), 20 atoms in the conventional cell
Cell: a = 5.019 Å, b = 5.096 Å, c = 8.892 Å, β = 124.21 °
Zn ×4 at 0.7504 0.4558 0.7521; neighbours 4 O at 2.02–2.08 Å
Fe ×2 at 0.5000 0.5000 0.0000; neighbours 6 O at 1.84–1.90 Å
Fe ×2 at 0.0000 0.0000 0.0000; neighbours 6 O at 1.94–2.01 Å
O ×4 at 0.1431 0.9358 0.2588; neighbours 2 Fe at 1.90–2.01 Å, 2 Zn at 2.02–2.08 Å
O ×4 at 0.2484 0.1799 0.5587; neighbours 2 Fe at 1.86–1.94 Å, 1 Zn at 2.03 Å
O ×4 at 0.6049 0.3059 0.4345; neighbours 2 Fe at 1.84–1.99 Å, 1 Zn at 2.02 Å
Volume 47.0 Å³ per formula unit, formation energy −166 kcal/mol

---

ZnFe2O4
Space group R3m (No. 160), 210 atoms in the conventional cell
Cell: a = 5.940 Å, c = 72.705 Å
Zn ×3 at 0.6667 0.3333 0.3326; neighbours 4 O at 1.95–2.01 Å
Zn ×3 at 0.3333 0.6667 0.0667; neighbours 4 O at 1.97 Å
Zn ×3 at 0.6667 0.3333 0.0079; neighbours 6 O at 2.06–2.13 Å
Zn ×3 at 0.6667 0.3333 0.0832; neighbours 4 O at 1.97–1.99 Å
Zn ×3 at 0.6667 0.3333 0.1333; neighbours 4 O at 1.97 Å
Zn ×3 at 0.0000 0.0000 0.1500; neighbours 4 O at 1.97 Å
Zn ×3 at 0.0000 0.0000 0.2001; neighbours 4 O at 1.97 Å
Zn ×3 at 0.3333 0.6667 0.2665; neighbours 4 O at 1.96 Å
Zn ×3 at 0.3333 0.6667 0.2167; neighbours 4 O at 1.97 Å
Zn ×3 at 0.6667 0.3333 0.2838; neighbours 4 O at 1.98 Å
Fe ×3 at 0.3333 0.6667 0.0169; neighbours 4 O at 1.89 Å
Fe ×9 at 0.3318 0.1659 0.0416; neighbours 6 O at 2.01–2.03 Å
Fe ×9 at 0.6665 0.8332 0.1083; neighbours 6 O at 2.01 Å
Fe ×3 at 0.0000 0.0000 0.0751; neighbours 6 O at 2.01 Å
Fe ×9 at 0.9999 0.5000 0.1750; neighbours 6 O at 2.01 Å
Fe ×3 at 0.3333 0.6667 0.1417; neighbours 6 O at 2.01 Å
Fe ×9 at 0.3334 0.1667 0.2418; neighbours 6 O at 2.01 Å
Fe ×3 at 0.6667 0.3333 0.2084; neighbours 6 O at 2.01 Å
Fe ×9 at 0.6628 0.8314 0.3084; neighbours 6 O at 1.98–2.08 Å
Fe ×3 at 0.0000 0.0000 0.2751; neighbours 6 O at 2.00–2.02 Å
O ×9 at 0.5054 0.0108 0.0262; neighbours 3 Fe at 1.90–2.03 Å, 1 Zn at 2.13 Å
O ×3 at 0.6667 0.3333 0.0558; neighbours 1 Zn at 1.99 Å, 3 Fe at 2.01 Å
O ×9 at 0.8470 0.6941 0.0923; neighbours 1 Zn at 1.97 Å, 3 Fe at 2.01 Å
O ×9 at 0.6957 0.8478 0.0577; neighbours 1 Zn at 1.98 Å, 3 Fe at 2.01 Å
O ×3 at 0.0000 0.0000 0.1229; neighbours 1 Zn at 1.97 Å, 3 Fe at 2.01 Å
O ×3 at 0.0000 0.0000 0.0269; neighbours 1 Zn at 2.01 Å, 3 Fe at 2.01 Å
O ×9 at 0.1807 0.3614 0.1590; neighbours 1 Zn at 1.97 Å, 3 Fe at 2.01 Å
O ×9 at 0.0280 0.5140 0.1243; neighbours 1 Zn at 1.97 Å, 3 Fe at 2.01 Å
O ×3 at 0.3333 0.6667 0.1896; neighbours 1 Zn at 1.97 Å, 3 Fe at 2.01 Å
O ×3 at 0.3333 0.6667 0.0937; neighbours 1 Zn at 1.97 Å, 3 Fe at 2.02 Å
O ×9 at 0.5141 0.0282 0.2257; neighbours 1 Zn at 1.97 Å, 3 Fe at 2.01 Å
O ×9 at 0.3613 0.1807 0.1910; neighbours 1 Zn at 1.97 Å, 3 Fe at 2.01 Å
O ×3 at 0.6667 0.3333 0.2564; neighbours 1 Zn at 1.99 Å, 3 Fe at 2.02 Å
O ×3 at 0.6667 0.3333 0.1604; neighbours 1 Zn at 1.97 Å, 3 Fe at 2.02 Å
O ×9 at 0.6949 0.8474 0.2576; neighbours 1 Zn at 1.97 Å, 3 Fe at 2.01 Å
O ×9 at 0.8487 0.6975 0.2925; neighbours 1 Zn at 1.98 Å, 3 Fe at 2.00–2.02 Å
O ×3 at 0.0000 0.0000 0.3242; neighbours 4 Fe at 1.89–2.08 Å
O ×3 at 0.0000 0.0000 0.2271; neighbours 1 Zn at 1.97 Å, 3 Fe at 2.02 Å
O ×9 at 0.0221 0.5110 0.3235; neighbours 2 Zn at 1.95–2.06 Å, 2 Fe at 1.98 Å
O ×3 at 0.3333 0.6667 0.2934; neighbours 1 Zn at 1.96 Å, 3 Fe at 2.01 Å
Volume 74.0 Å³ per formula unit, formation energy −285 kcal/mol